Crystal structures (computed, ±1.2 kcal/mol per atom)

K2V3O8
Space group P4bm (No. 100), 26 atoms in the conventional cell
Cell: a = 8.884 Å, c = 5.165 Å
K ×4 at 0.1683 0.6683 0.1746; neighbours 10 O at 2.75–3.51 Å
V ×4 at 0.3658 0.8658 0.6412; neighbours 4 O at 1.64–1.81 Å
V ×2 at 0.0000 0.0000 0.6343; neighbours 5 O at 1.60–1.96 Å
O ×2 at 0.5000 0.5000 0.9449; neighbours 1 V at 1.60 Å, 4 K at 3.51 Å
O ×2 at 0.0000 0.5000 0.5161; neighbours 2 V at 1.81 Å, 2 K at 2.75 Å
O ×4 at 0.8697 0.6303 0.9579; neighbours 1 V at 1.64 Å, 3 K at 2.77–2.90 Å
O ×8 at 0.6920 0.5869 0.5248; neighbours 2 V at 1.71–1.96 Å, 2 K at 2.84–3.15 Å
Volume 203.8 Å³ per formula unit, formation energy -741 kcal/mol

V5Bi3
Space group Pnma (No. 62), 32 atoms in the conventional cell
Cell: a = 10.099 Å, b = 8.083 Å, c = 7.337 Å
V ×4 at 0.2423 0.7500 0.1172; neighbours 6 V at 2.50–3.80 Å, 5 Bi at 2.85–2.95 Å
V ×4 at 0.2724 0.7500 0.7232; neighbours 6 Bi at 2.80–2.96 Å, 5 V at 2.81–3.01 Å
V ×4 at 0.0221 0.7500 0.9467; neighbours 7 V at 2.55–3.09 Å, 5 Bi at 2.80–2.83 Å
V ×8 at 0.0749 0.9389 0.2593; neighbours 6 V at 2.50–3.80 Å, 5 Bi at 2.77–2.94 Å
Bi ×4 at 0.5030 0.7500 0.9358; neighbours 8 V at 2.80–2.96 Å
Bi ×8 at 0.3246 0.5374 0.4125; neighbours 9 V at 2.77–2.90 Å, 1 Bi at 3.44 Å
Volume 149.7 Å³ per formula unit, formation energy 38 kcal/mol

CoTiO3
Space group R-3 (No. 148), 30 atoms in the conventional cell
Cell: a = 5.051 Å, c = 13.828 Å
Ti ×6 at 0.6667 0.3333 0.1884; neighbours 6 O at 1.87–2.08 Å
Co ×6 at 0.3333 0.6667 0.3108; neighbours 6 O at 2.04–2.17 Å
O ×18 at 0.3151 0.0200 0.2461; neighbours 2 Ti at 1.87–2.08 Å, 2 Co at 2.04–2.17 Å
Volume 50.9 Å³ per formula unit, formation energy -289 kcal/mol

Li2V3TeO8
Space group P1 (No. 1), 28 atoms in the conventional cell
Cell: a = 5.828 Å, b = 5.847 Å, c = 10.158 Å, α = 90.00 °, β = 90.17 °, γ = 119.63 °
Li ×1 at 0.3243 0.6742 0.1022; neighbours 4 O at 1.91–2.15 Å
Li ×1 at 0.0028 0.9972 0.0112; neighbours 4 O at 1.84–2.02 Å
Li ×1 at 0.0077 0.0112 0.5106; neighbours 4 O at 1.85–2.00 Å
Li ×1 at 0.6700 0.3224 0.5966; neighbours 4 O at 1.93–2.06 Å
V ×1 at 0.1678 0.8189 0.7788; neighbours 6 O at 1.93–2.09 Å, 2 V at 2.79 Å
V ×1 at 0.6513 0.8280 0.7818; neighbours 6 O at 1.94–2.10 Å, 2 V at 2.75–2.79 Å
V ×1 at 0.1911 0.3512 0.7752; neighbours 6 O at 1.76–2.17 Å, 2 V at 2.75–2.80 Å
V ×1 at 0.8365 0.6590 0.2861; neighbours 6 O at 1.93–2.10 Å, 2 V at 2.77 Å
V ×1 at 0.3537 0.1993 0.2748; neighbours 6 O at 1.74–2.21 Å, 2 V at 2.77–2.80 Å
V ×1 at 0.8230 0.1766 0.2811; neighbours 6 O at 1.92–2.06 Å, 2 V at 2.78–2.80 Å
Te ×1 at 0.3388 0.6744 0.4935; neighbours 4 O at 1.93–2.27 Å
Te ×1 at 0.6689 0.3310 0.9896; neighbours 3 O at 1.94–1.98 Å
O ×1 at 0.1755 0.8493 0.4040; neighbours 1 Te at 1.93 Å, 1 Li at 1.99 Å, 2 V at 2.09–2.21 Å
O ×1 at 0.4899 0.9675 0.6629; neighbours 1 Li at 1.93 Å, 2 V at 1.94–2.02 Å, 1 Te at 2.27 Å
O ×1 at 0.3333 0.6626 0.8912; neighbours 3 V at 1.96–1.98 Å, 1 Li at 2.15 Å
O ×1 at 0.9973 0.9988 0.6930; neighbours 1 Li at 1.85 Å, 3 V at 1.97 Å
O ×1 at 0.0046 0.9964 0.1928; neighbours 1 Li at 1.84 Å, 3 V at 1.96–2.04 Å
O ×1 at 0.6793 0.8487 0.4003; neighbours 1 Te at 1.97 Å, 1 Li at 2.00 Å, 2 V at 2.06–2.10 Å
O ×1 at 0.0212 0.5009 0.6745; neighbours 2 V at 1.91–1.93 Å, 1 Li at 1.94 Å
O ×1 at 0.4795 0.4832 0.6785; neighbours 2 V at 1.76–2.04 Å, 1 Li at 1.96 Å
O ×1 at 0.8351 0.6718 0.8989; neighbours 1 Te at 1.96 Å, 1 Li at 2.01 Å, 2 V at 2.09 Å
O ×1 at 0.1537 0.3169 0.3943; neighbours 1 Li at 1.95 Å, 2 V at 2.03 Å, 1 Te at 2.08 Å
O ×1 at 0.4891 0.4820 0.1779; neighbours 2 V at 1.74–2.07 Å, 1 Li at 1.96 Å
O ×1 at 0.9780 0.4897 0.1761; neighbours 1 Li at 1.91 Å, 2 V at 1.92 Å
O ×1 at 0.6580 0.3434 0.3944; neighbours 3 V at 1.95–2.03 Å, 1 Li at 2.06 Å
O ×1 at 0.3241 0.1556 0.8968; neighbours 1 Te at 1.98 Å, 1 Li at 2.00 Å, 2 V at 2.07 Å
O ×1 at 0.5022 0.0223 0.1762; neighbours 1 Li at 1.92 Å, 2 V at 1.93 Å
O ×1 at 0.8433 0.1677 0.8989; neighbours 1 Te at 1.94 Å, 1 Li at 2.02 Å, 2 V at 2.10–2.17 Å
Volume 150.4 Å³ per formula unit, formation energy -706 kcal/mol

Bi2Hf2O7
Space group Cc (No. 9), 44 atoms in the conventional cell
Cell: a = 10.880 Å, b = 10.833 Å, c = 7.690 Å, β = 134.73 °
Hf ×4 at 0.3768 0.5017 0.7489; neighbours 6 O at 1.99–2.16 Å
Hf ×4 at 0.6376 0.2429 0.7603; neighbours 6 O at 2.01–2.13 Å
Bi ×4 at 0.3538 0.0315 0.2614; neighbours 6 O at 2.18–2.85 Å
Bi ×4 at 0.6015 0.2741 0.1772; neighbours 5 O at 2.11–2.79 Å
O ×4 at 0.0977 0.1133 0.0350; neighbours 2 Hf at 2.13–2.15 Å, 1 Bi at 2.18 Å
O ×4 at 0.3216 0.1133 0.9315; neighbours 4 Bi at 2.11–2.79 Å
O ×4 at 0.0781 0.1336 0.4076; neighbours 2 Hf at 2.13–2.16 Å, 2 Bi at 2.15–2.85 Å
O ×4 at 0.3856 0.8230 0.9872; neighbours 2 Hf at 2.08–2.11 Å, 1 Bi at 2.19 Å
O ×4 at 0.4090 0.5751 0.5349; neighbours 2 Hf at 2.07–2.14 Å, 1 Bi at 2.24 Å
O ×4 at 0.2033 0.3642 0.5309; neighbours 2 Hf at 2.02 Å, 1 Bi at 2.55 Å
O ×4 at 0.1881 0.3826 0.1253; neighbours 2 Hf at 1.99–2.01 Å, 1 Bi at 2.76 Å
Volume 161.0 Å³ per formula unit, formation energy -668 kcal/mol

LiFeP4O12
Space group P2_1/c (No. 14), 72 atoms in the conventional cell
Cell: a = 7.470 Å, b = 8.756 Å, c = 14.585 Å, β = 110.40 °
Li ×4 at 0.6015 0.0953 0.0680; neighbours 3 O at 1.85–2.01 Å
Fe ×4 at 0.1390 0.1474 0.6437; neighbours 6 O at 1.94–2.03 Å
P ×4 at 0.1564 0.7875 0.5747; neighbours 4 O at 1.48–1.60 Å
P ×4 at 0.8426 0.5409 0.2284; neighbours 4 O at 1.48–1.58 Å
P ×4 at 0.7683 0.7502 0.0510; neighbours 4 O at 1.48–1.59 Å
P ×4 at 0.4547 0.5676 0.6989; neighbours 4 O at 1.46–1.62 Å
O ×4 at 0.6428 0.8825 0.0464; neighbours 1 P at 1.48 Å, 2 Li at 1.93–2.01 Å
O ×4 at 0.7487 0.6313 0.1290; neighbours 2 P at 1.58 Å
O ×4 at 0.3348 0.5568 0.7701; neighbours 2 P at 1.58 Å
O ×4 at 0.1114 0.8144 0.4678; neighbours 1 P at 1.49 Å, 1 Fe at 2.03 Å
O ×4 at 0.9099 0.6428 0.3154; neighbours 1 P at 1.49 Å, 1 Fe at 2.00 Å
O ×4 at 0.0145 0.3041 0.4076; neighbours 2 P at 1.59 Å
O ×4 at 0.2018 0.9231 0.6392; neighbours 1 P at 1.48 Å, 1 Fe at 2.03 Å
O ×4 at 0.0140 0.9305 0.2807; neighbours 1 P at 1.48 Å, 1 Fe at 1.97 Å
O ×4 at 0.3169 0.6634 0.6066; neighbours 2 P at 1.56–1.62 Å
O ×4 at 0.3805 0.1689 0.7505; neighbours 1 P at 1.49 Å, 1 Fe at 1.94 Å
O ×4 at 0.4875 0.4190 0.6619; neighbours 1 P at 1.46 Å, 1 Li at 1.85 Å
O ×4 at 0.2607 0.1653 0.5417; neighbours 1 P at 1.49 Å, 1 Fe at 2.00 Å
Volume 223.5 Å³ per formula unit, formation energy -974 kcal/mol